Relaxed crystal structures (computed, ±0.05 eV per atom)

CaAlHSiO5
Space group P2_12_12_1 (No. 19), 36 atoms in the conventional cell
Cell: a = 5.658 Å, b = 7.031 Å, c = 8.506 Å
Ca ×4; neighbours 8 O at 2.31–2.51 Å
Al ×4; neighbours 6 O at 1.83–2.03 Å
Si ×4; neighbours 4 O at 1.61–1.68 Å
H ×4; neighbours 1 O at 1.01 Å
O ×4; neighbours 1 H at 1.01 Å, 2 Al at 1.83 Å, 1 Ca at 2.32 Å
O ×4; neighbours 1 Si at 1.64 Å, 1 Al at 1.90 Å, 2 Ca at 2.40–2.51 Å
O ×4; neighbours 1 Si at 1.68 Å, 2 Al at 1.94–2.03 Å, 1 Ca at 2.50 Å
O ×4; neighbours 1 Si at 1.61 Å, 2 Ca at 2.31–2.45 Å
O ×4; neighbours 1 Si at 1.64 Å, 1 Al at 1.92 Å, 2 Ca at 2.44–2.50 Å
Volume 84.6 Å³ per formula unit, formation energy -27.74 eV per formula unit

---

CaAl2H10Si6O21
Space group P2_1 (No. 4), 80 atoms in the conventional cell
Cell: a = 7.241 Å, b = 17.320 Å, c = 7.432 Å, β = 105.51 °
Ca ×2; neighbours 7 O at 2.34–2.55 Å
Al ×2; neighbours 4 O at 1.73–1.75 Å
Al ×2; neighbours 4 O at 1.74 Å
Si ×2; neighbours 4 O at 1.60 Å
Si ×2; neighbours 4 O at 1.60–1.63 Å
Si ×2; neighbours 4 O at 1.60–1.63 Å
Si ×2; neighbours 4 O at 1.60–1.63 Å
Si ×2; neighbours 4 O at 1.59–1.63 Å
Si ×2; neighbours 4 O at 1.60–1.64 Å
H ×2; neighbours 1 O at 0.97 Å
H ×2; neighbours 1 O at 0.97 Å
H ×2; neighbours 1 O at 0.97 Å
H ×2; neighbours 1 O at 0.97 Å
H ×2; neighbours 1 O at 0.97 Å
H ×2; neighbours 1 O at 0.97 Å
H ×2; neighbours 1 O at 0.97 Å
H ×2; neighbours 1 O at 0.96 Å
H ×2; neighbours 1 O at 0.97 Å
H ×2; neighbours 1 O at 0.97 Å
O ×2; neighbours 2 Si at 1.61 Å
O ×2; neighbours 2 Si at 1.60 Å
O ×2; neighbours 1 Si at 1.60 Å, 1 Al at 1.74 Å
O ×2; neighbours 2 Si at 1.60 Å
O ×2; neighbours 1 Si at 1.60 Å, 1 Al at 1.74 Å
O ×2; neighbours 1 Si at 1.60 Å, 1 Al at 1.74 Å, 1 Ca at 2.55 Å
O ×2; neighbours 1 Si at 1.59 Å, 1 Al at 1.73 Å
O ×2; neighbours 1 Si at 1.60 Å, 1 Al at 1.74 Å
O ×2; neighbours 2 H at 0.97 Å, 1 Ca at 2.38 Å
O ×2; neighbours 2 Si at 1.61 Å
O ×2; neighbours 2 H at 0.97 Å, 1 Ca at 2.34 Å
O ×2; neighbours 2 H at 0.97 Å, 1 Ca at 2.38 Å
O ×2; neighbours 1 Si at 1.60 Å, 1 Al at 1.74 Å
O ×2; neighbours 2 Si at 1.63 Å
O ×2; neighbours 2 Si at 1.63 Å
O ×2; neighbours 2 Si at 1.63 Å
O ×2; neighbours 2 Si at 1.61 Å
O ×2; neighbours 2 H at 0.97 Å, 1 Ca at 2.36 Å
O ×2; neighbours 2 H at 0.96 Å, 1 Ca at 2.38 Å
O ×2; neighbours 1 Si at 1.60 Å, 1 Al at 1.75 Å
O ×2; neighbours 1 Si at 1.62 Å, 1 Al at 1.75 Å, 1 Ca at 2.40 Å
Volume 449.1 Å³ per formula unit, formation energy -99.38 eV per formula unit

---

CaAl2H4Si3O12
Space group Cc (No. 9), 88 atoms in the conventional cell
Cell: a = 6.502 Å, b = 18.058 Å, c = 9.931 Å, β = 109.05 °
Ca ×4; neighbours 6 O at 2.29–2.51 Å
Al ×4; neighbours 4 O at 1.73–1.77 Å
Al ×4; neighbours 4 O at 1.73–1.77 Å
Si ×4; neighbours 4 O at 1.61–1.63 Å
Si ×4; neighbours 4 O at 1.61 Å
Si ×4; neighbours 4 O at 1.61–1.63 Å
H ×4; neighbours 1 O at 0.97 Å
H ×4; neighbours 1 O at 0.98 Å
H ×4; neighbours 1 O at 0.98 Å
H ×4; neighbours 1 O at 0.97 Å
O ×4; neighbours 1 Si at 1.61 Å, 1 Al at 1.73 Å
O ×4; neighbours 1 Si at 1.61 Å, 1 Al at 1.74 Å
O ×4; neighbours 2 Si at 1.62 Å
O ×4; neighbours 2 Si at 1.62 Å
O ×4; neighbours 1 Si at 1.63 Å, 1 Al at 1.77 Å, 1 Ca at 2.40 Å
O ×4; neighbours 1 Si at 1.61 Å, 1 Al at 1.73 Å
O ×4; neighbours 1 Si at 1.62 Å, 1 Al at 1.77 Å, 1 Ca at 2.45 Å
O ×4; neighbours 1 Si at 1.61 Å, 1 Al at 1.73 Å
O ×4; neighbours 1 Si at 1.62 Å, 1 Al at 1.74 Å, 1 Ca at 2.38 Å
O ×4; neighbours 1 Si at 1.61 Å, 1 Al at 1.74 Å, 1 Ca at 2.51 Å
O ×4; neighbours 2 H at 0.97 Å, 1 Ca at 2.29 Å
O ×4; neighbours 2 H at 0.97 Å, 1 Ca at 2.30 Å
Volume 275.5 Å³ per formula unit, formation energy -60.34 eV per formula unit

---

Ca6Al6H2Si3O24
Space group P1 (No. 1), 82 atoms in the conventional cell
Cell: a = 7.573 Å, b = 7.742 Å, c = 19.083 Å, α = 97.78 °, β = 97.69 °, γ = 109.10 °
Ca: neighbours 6 to 8 O at 2.10–3.13 Å
Al: neighbours 4 O at 1.71–1.80 Å
Si: neighbours 4 O at 1.60–1.67 Å
H: neighbours 1 O at 0.95 Å
O: neighbours 0 to 2 Si at 1.60–1.67 Å, 0 to 2 Al at 1.71–1.80 Å, 1 to 3 Ca at 2.10–3.13 Å, 0 to 1 O at 1.34–1.55 Å, 0 to 1 H at 0.95 Å
Volume 514.2 Å³ per formula unit, formation energy -125.04 eV per formula unit

---

Relaxed crystal structures (±5 kJ/mol per atom)

### Ca2Al2SnH6Si6O22
Space group P2_1/c (No. 14), 78 atoms in the conventional cell
Cell: a = 7.439 Å, b = 7.695 Å, c = 15.740 Å, β = 101.20 °
Ca ×4 at 0.4981 0.8126 0.7008; neighbours 8 O at 2.39–2.61 Å
Al ×4 at 0.8164 0.5248 0.7297; neighbours 4 O at 1.72–1.75 Å
Si ×4 at 0.7876 0.6719 0.5446; neighbours 4 O at 1.60–1.64 Å
Si ×4 at 0.1911 0.6473 0.8337; neighbours 4 O at 1.61–1.63 Å
Si ×4 at 0.1657 0.7165 0.5076; neighbours 4 O at 1.60–1.63 Å
Sn ×2 at 0.5000 0.5000 0.0000; neighbours 6 O at 2.01–2.06 Å
H ×4 at 0.2192 0.5127 0.6896; neighbours 1 O at 0.98 Å
H ×4 at 0.3370 0.4718 0.6213; neighbours 1 O at 0.97 Å
H ×4 at 0.7125 0.6344 0.8595; neighbours 1 O at 0.97 Å
O ×4 at 0.6647 0.6962 0.9796; neighbours 1 Si at 1.60 Å, 1 Sn at 2.01 Å
O ×4 at 0.7710 0.4858 0.4932; neighbours 2 Si at 1.63 Å
O ×4 at 0.2645 0.8115 0.7857; neighbours 1 Si at 1.62 Å, 1 Al at 1.75 Å, 1 Ca at 2.39 Å
O ×4 at 0.3588 0.5236 0.8765; neighbours 1 Si at 1.61 Å, 1 Sn at 2.03 Å, 1 Ca at 2.40 Å
O ×4 at 0.7286 0.6473 0.6371; neighbours 1 Si at 1.61 Å, 1 Al at 1.75 Å, 1 Ca at 2.50 Å
O ×4 at 0.3380 0.8304 0.5536; neighbours 1 Si at 1.60 Å, 1 Sn at 2.06 Å, 1 Ca at 2.39 Å
O ×4 at 0.0504 0.5382 0.7630; neighbours 1 Si at 1.61 Å, 1 Al at 1.72 Å
O ×4 at 0.3460 0.5066 0.6814; neighbours 2 H at 0.97 Å, 2 Ca at 2.48–2.60 Å
O ×4 at 0.6783 0.6059 0.7987; neighbours 1 H at 0.97 Å, 1 Al at 1.75 Å, 2 Ca at 2.43–2.61 Å
O ×4 at 0.0035 0.7280 0.5622; neighbours 2 Si at 1.61–1.63 Å
O ×4 at 0.0876 0.7227 0.9086; neighbours 2 Si at 1.62 Å
Volume 441.9 Å³ per formula unit, formation energy -10285 kJ/mol

### Ca2Al2SnH6Si6O22
Space group P2_1/c (No. 14), 78 atoms in the conventional cell
Cell: a = 7.680 Å, b = 7.662 Å, c = 15.868 Å, β = 107.72 °
Ca ×4 at 0.4977 0.2983 0.2040; neighbours 8 O at 2.39–2.66 Å
Al ×4 at 0.1664 0.5066 0.2562; neighbours 3 O at 1.77–1.79 Å
Si ×4 at 0.7353 0.1622 0.0537; neighbours 4 O at 1.60–1.69 Å
Si ×4 at 0.1861 0.2116 0.9985; neighbours 4 O at 1.60–1.67 Å
Si ×4 at 0.1452 0.1243 0.3222; neighbours 3 O at 1.65–1.69 Å
Sn ×2 at 0.5000 0.0000 0.5000; neighbours 6 O at 1.96–2.09 Å
H ×4 at 0.6093 0.4403 0.3781; neighbours 1 O at 0.97 Å
H ×4 at 0.2678 0.5958 0.1328; neighbours 1 O at 0.96 Å
H ×4 at 0.2305 0.0094 0.1501; neighbours 1 O at 0.97 Å
O ×4 at 0.2230 0.2833 0.2730; neighbours 1 Si at 1.65 Å, 1 Al at 1.77 Å, 1 Ca at 2.66 Å
O ×4 at 0.3163 0.5754 0.1955; neighbours 1 H at 0.96 Å, 1 Al at 1.79 Å, 2 Ca at 2.47–2.52 Å
O ×4 at 0.2784 0.0253 0.9941; neighbours 2 Si at 1.61 Å
O ×4 at 0.0745 0.2226 0.4014; neighbours 2 Si at 1.60–1.69 Å
O ×4 at 0.3210 0.9999 0.3720; neighbours 1 Si at 1.65 Å, 1 Sn at 2.08 Å, 1 Ca at 2.61 Å
O ×4 at 0.3294 0.3536 0.0532; neighbours 1 Si at 1.60 Å, 1 Sn at 2.09 Å, 1 Ca at 2.39 Å
O ×4 at 0.3604 0.9838 0.1734; neighbours 2 H at 0.97 Å, 2 Ca at 2.39–2.62 Å
O ×4 at 0.7064 0.1277 0.1483; neighbours 1 Si at 1.60 Å, 1 Al at 1.79 Å, 1 Ca at 2.43 Å
O ×4 at 0.4036 0.7265 0.0226; neighbours 1 Si at 1.60 Å, 1 Sn at 1.96 Å
O ×4 at 0.9349 0.2710 0.0718; neighbours 1 O at 1.45 Å, 1 Si at 1.69 Å
O ×4 at 0.0630 0.1392 0.0618; neighbours 1 O at 1.45 Å, 1 Si at 1.67 Å
Volume 444.7 Å³ per formula unit, formation energy -8719 kJ/mol

### CaAlSiH
Space group P3m1 (No. 156), 4 atoms in the conventional cell
Cell: a = 4.105 Å, c = 4.725 Å
Ca ×1 at 0.3333 0.6667 0.9980; neighbours 3 H at 2.41 Å, 6 Si at 3.13–3.58 Å
Al ×1 at 0.0000 0.0000 0.4542; neighbours 1 H at 1.73 Å, 3 Si at 2.43 Å
Si ×1 at 0.6667 0.3333 0.5665; neighbours 3 Al at 2.43 Å, 6 Ca at 3.13–3.58 Å
H ×1 at 0.0000 0.0000 0.0880; neighbours 1 Al at 1.73 Å, 3 Ca at 2.41 Å
Volume 69.0 Å³ per formula unit, formation energy -167 kJ/mol

### KCa5Mg5AlSi12O36
Space group C2 (No. 5), 120 atoms in the conventional cell
Cell: a = 9.645 Å, b = 8.880 Å, c = 15.697 Å, β = 105.66 °
K ×2 at 0.0000 0.3062 0.5000; neighbours 12 O at 2.53–3.52 Å
Ca ×4 at 0.9937 0.6967 0.6680; neighbours 8 O at 2.33–2.69 Å
Ca ×4 at 0.9985 0.3023 0.8314; neighbours 8 O at 2.34–2.69 Å
Ca ×2 at 0.0000 0.6989 0.0000; neighbours 8 O at 2.34–2.65 Å
Mg ×4 at 0.0029 0.0937 0.6656; neighbours 6 O at 2.02–2.15 Å
Mg ×4 at 0.0013 0.9106 0.8339; neighbours 6 O at 2.03–2.11 Å
Mg ×2 at 0.0000 0.0933 0.0000; neighbours 6 O at 2.04–2.11 Å
Al ×2 at 0.0000 0.9058 0.5000; neighbours 6 O at 1.92–1.96 Å
Si ×4 at 0.2132 0.5913 0.5100; neighbours 4 O at 1.61–1.67 Å
Si ×4 at 0.2175 0.4064 0.6765; neighbours 4 O at 1.58–1.68 Å
Si ×4 at 0.7850 0.4073 0.6560; neighbours 4 O at 1.58–1.68 Å
Si ×4 at 0.2132 0.5952 0.8406; neighbours 4 O at 1.59–1.68 Å
Si ×4 at 0.7855 0.5934 0.8258; neighbours 4 O at 1.58–1.69 Å
Si ×4 at 0.2125 0.4083 0.0065; neighbours 4 O at 1.58–1.68 Å
O ×4 at 0.1481 0.4934 0.4170; neighbours 2 Si at 1.65–1.67 Å, 1 Ca at 2.43 Å, 1 K at 2.74 Å
O ×4 at 0.1353 0.7520 0.4823; neighbours 1 Si at 1.62 Å, 1 Al at 1.96 Å, 1 Ca at 2.40 Å, 1 K at 3.49 Å
O ×4 at 0.3846 0.5625 0.5346; neighbours 1 Si at 1.61 Å, 1 Al at 1.95 Å, 1 Mg at 2.08 Å, 1 K at 2.56 Å
O ×4 at 0.1526 0.5239 0.5911; neighbours 2 Si at 1.65–1.68 Å, 1 K at 2.61 Å, 1 Ca at 2.68 Å
O ×4 at 0.1566 0.2425 0.6532; neighbours 1 Si at 1.58 Å, 1 Mg at 2.03 Å, 1 K at 2.53 Å
O ×4 at 0.3894 0.4178 0.7042; neighbours 1 Si at 1.60 Å, 2 Mg at 2.03–2.09 Å, 1 Ca at 2.35 Å
O ×4 at 0.6105 0.4096 0.6216; neighbours 1 Si at 1.62 Å, 1 Al at 1.92 Å, 1 Mg at 2.15 Å, 1 Ca at 2.41 Å
O ×4 at 0.8616 0.2505 0.6833; neighbours 1 Si at 1.58 Å, 1 Mg at 2.02 Å, 1 Ca at 2.39 Å, 1 K at 3.52 Å
O ×4 at 0.1485 0.4805 0.7541; neighbours 2 Si at 1.67 Å, 2 Ca at 2.58–2.65 Å
O ×4 at 0.8463 0.5115 0.7474; neighbours 2 Si at 1.67 Å, 2 Ca at 2.51–2.69 Å
O ×4 at 0.1399 0.7525 0.8083; neighbours 1 Si at 1.59 Å, 1 Mg at 2.05 Å, 1 Ca at 2.33 Å
O ×4 at 0.3847 0.5892 0.8697; neighbours 1 Si at 1.59 Å, 2 Mg at 2.05–2.11 Å, 1 Ca at 2.35 Å
O ×4 at 0.6141 0.5878 0.7979; neighbours 1 Si at 1.59 Å, 2 Mg at 2.06 Å, 1 Ca at 2.34 Å
O ×4 at 0.8641 0.7489 0.8552; neighbours 1 Si at 1.58 Å, 1 Mg at 2.04 Å, 1 Ca at 2.34 Å
O ×4 at 0.1478 0.5230 0.9195; neighbours 2 Si at 1.66–1.68 Å, 2 Ca at 2.60–2.65 Å
O ×4 at 0.8514 0.4819 0.9144; neighbours 2 Si at 1.66–1.69 Å, 2 Ca at 2.56–2.69 Å
O ×4 at 0.1376 0.2517 0.9751; neighbours 1 Si at 1.58 Å, 1 Mg at 2.04 Å, 1 Ca at 2.34 Å
O ×4 at 0.3843 0.4135 0.0355; neighbours 1 Si at 1.60 Å, 2 Mg at 2.05–2.11 Å, 1 Ca at 2.35 Å
Volume 647.3 Å³ per formula unit, formation energy -19121 kJ/mol